Crystal structures (calculated, machine-learned potential, ±0.05 eV per atom)

NaTl3
Space group I4/mmm (No. 139), 8 atoms in the conventional cell
Cell: a = 4.700 Å, c = 9.525 Å
Na ×2 at 0.0000 0.0000 0.0000; neighbours 12 Tl at 3.32–3.35 Å
Tl ×4 at 0.5000 0.0000 0.7500; neighbours 8 Tl at 3.32–3.35 Å, 4 Na at 3.35 Å
Tl ×2 at 0.0000 0.0000 0.5000; neighbours 4 Na at 3.32 Å, 8 Tl at 3.35 Å
Volume 105.2 Å³ per formula unit, formation energy -0.41 eV per formula unit
Same arrangement of atoms: SmDy3, YbHo3, CsBa3, CdPb3

LaReN3
Space group R-3c (No. 167), 30 atoms in the conventional cell
Cell: a = 5.573 Å, c = 13.549 Å
La ×6 at 0.3333 0.6667 0.4167; neighbours 12 N at 2.58–2.99 Å
Re ×6 at 0.6667 0.3333 0.3333; neighbours 6 N at 1.98 Å
N ×18 at 0.0000 0.5374 0.2500; neighbours 2 Re at 1.98 Å, 4 La at 2.58–2.99 Å
Volume 60.7 Å³ per formula unit, formation energy -3.63 eV per formula unit
Same arrangement of atoms: LaGaO3, LaOsN3, YReN3, LaTcN3

Ho2RhCu
Space group Fm-3m (No. 225), 16 atoms in the conventional cell
Cell: a = 6.796 Å
Ho ×8 at 0.7500 0.7500 0.7500; neighbours 4 Rh at 2.94 Å, 4 Cu at 2.94 Å, 6 Ho at 3.40 Å
Cu ×4 at 0.0000 0.0000 0.0000; neighbours 8 Ho at 2.94 Å, 6 Rh at 3.40 Å
Rh ×4 at 0.5000 0.5000 0.5000; neighbours 8 Ho at 2.94 Å, 6 Cu at 3.40 Å
Volume 78.5 Å³ per formula unit, formation energy -2.32 eV per formula unit
Same arrangement of atoms: Lu2OsAg, TmPd2Bi, Ta2ReZn, ScNi2Ga

Ta2Ru3Pd3
Space group Pmmm (No. 47), 8 atoms in the conventional cell
Cell: a = 3.871 Å, b = 3.972 Å, c = 7.579 Å
Ta ×2 at 0.5000 0.5000 0.7450; neighbours 6 Ru at 2.68–2.74 Å, 6 Pd at 2.77 Å, 6 Ta at 3.71–3.97 Å
Pd ×2 at 0.0000 0.0000 0.7500; neighbours 6 Ru at 2.71–2.75 Å, 2 Pd at 2.71 Å, 4 Ta at 2.77 Å
Pd ×1 at 0.5000 0.0000 0.0000; neighbours 4 Pd at 2.71 Å, 4 Ta at 2.77 Å, 4 Ru at 2.77 Å
Ru ×1 at 0.5000 0.0000 0.5000; neighbours 4 Pd at 2.71 Å, 4 Ta at 2.72 Å, 4 Ru at 2.77 Å
Ru ×1 at 0.0000 0.5000 0.0000; neighbours 4 Ta at 2.74 Å, 8 Pd at 2.75–2.77 Å
Ru ×1 at 0.0000 0.5000 0.5000; neighbours 4 Ta at 2.68 Å, 4 Pd at 2.74 Å, 4 Ru at 2.77 Å
Volume 116.6 Å³ per formula unit, formation energy -2.77 eV per formula unit

* * *

Crystal structures (±1.2 kcal/mol per atom)

### Y3Au4Zn2
Space group Amm2 (No. 38), 18 atoms in the conventional cell
Cell: a = 3.782 Å, b = 12.766 Å, c = 7.583 Å
Y ×2 at 0.0000 0.0000 0.4140
Y ×4 at 0.0000 0.8091 0.7935
Zn ×4 at 0.5000 0.1300 0.1337
Au ×4 at 0.5000 0.1748 0.4878
Au ×2 at 0.0000 0.0000 0.0236
Au ×2 at 0.5000 0.0000 0.7323
Volume 183.1 Å³ per formula unit, formation energy -156 kcal/mol

### CeU2S5
Space group Pna2_1 (No. 33), 32 atoms in the conventional cell
Cell: a = 11.781 Å, b = 7.423 Å, c = 8.091 Å
Ce ×4 at 0.3241 0.4707 0.0010
U ×4 at 0.9922 0.5718 0.2499
U ×4 at 0.8229 0.0261 0.4991
S ×4 at 0.9991 0.9568 0.2489
S ×4 at 0.0940 0.3296 0.0419
S ×4 at 0.5975 0.1626 0.4589
S ×4 at 0.2162 0.6937 0.2494
S ×4 at 0.8122 0.3321 0.2510
Volume 176.9 Å³ per formula unit, formation energy -386 kcal/mol

### NaErO2
Space group R-3m (No. 166), 12 atoms in the conventional cell
Cell: a = 3.369 Å, c = 16.451 Å
Na ×3 at 0.6667 0.3333 0.8333
Er ×3 at 0.3333 0.6667 0.6667
O ×6 at 0.0000 0.0000 0.7371
Volume 53.9 Å³ per formula unit, formation energy -289 kcal/mol
Same arrangement of atoms: CdMnO2, BaSrO2, NaTmS2, KPrS2

### Cu3MnCr8S16
Space group P-4m2 (No. 115), 28 atoms in the conventional cell
Cell: a = 6.972 Å, c = 9.868 Å
Mn ×1 at 0.5000 0.5000 0.0000
Cr ×4 at 0.7563 0.0000 0.1268
Cr ×4 at 0.2491 0.5000 0.6198
Cu ×1 at 0.0000 0.0000 0.5000
Cu ×2 at 0.5000 0.0000 0.7500
S ×4 at 0.7732 0.5000 0.8612
S ×4 at 0.2649 0.0000 0.3691
S ×4 at 0.2363 0.0000 0.8838
S ×4 at 0.7341 0.5000 0.3812
Volume 479.7 Å³ per formula unit, formation energy -537 kcal/mol
Same arrangement of atoms: Zn3MnFe8O16